Crystal structure (computed, from a machine-learned potential, ±1.2 kcal/mol per atom)

BeNi3
Space group Pm-3m (No. 221), 4 atoms in the conventional cell
Cell: a = 3.410 Å
Be ×1; neighbours 12 Ni at 2.41 Å
Ni ×3; neighbours 8 Ni at 2.41 Å, 4 Be at 2.41 Å
Volume 39.6 Å³ per formula unit, formation energy −14 kcal/mol
Same arrangement of atoms: Sr3Pb, Na3Sc, GdY3, Sm3Tm